Crystal structures (calculated, ±3 kJ/mol per atom)

### CuB2O4
Space group I-42d (No. 122), 84 atoms in the conventional cell
Cell: a = 11.451 Å, c = 5.602 Å
Cu ×4 at 0.5000 0.0000 0.2500
Cu ×8 at 0.7500 0.9182 0.8750
B ×16 at 0.6480 0.8150 0.4471
B ×8 at 0.7500 0.0006 0.3750
O ×16 at 0.5697 0.8417 0.2445
O ×8 at 0.2500 0.2472 0.8750
O ×8 at 0.5837 0.7500 0.6250
O ×16 at 0.6880 0.9261 0.5485
Volume 61.2 Å³ per formula unit, formation energy -1510 kJ/mol

---

### Cu3BO5
Space group P2_1/c (No. 14), 36 atoms in the conventional cell
Cell: a = 3.242 Å, b = 9.243 Å, c = 11.866 Å, β = 93.65 °
Cu ×4 at 0.0801 0.7294 0.3774
Cu ×2 at 0.5000 0.0000 0.0000
Cu ×4 at 0.5834 0.9782 0.2769
Cu ×2 at 0.0000 0.5000 0.0000
B ×4 at 0.1334 0.7653 0.1309
O ×4 at 0.1608 0.8453 0.0341
O ×4 at 0.4877 0.5825 0.3582
O ×4 at 0.0475 0.6183 0.1271
O ×4 at 0.8283 0.3287 0.2656
O ×4 at 0.6838 0.8744 0.4155
Volume 88.7 Å³ per formula unit, formation energy -1101 kJ/mol

---

### Cu3B2O6
Space group P2_1/c (No. 14), 132 atoms in the conventional cell
Cell: a = 17.819 Å, b = 8.497 Å, c = 9.098 Å, β = 96.01 °
Cu ×4 at 0.3998 0.2102 0.8328
Cu ×4 at 0.0605 0.5105 0.6704
Cu ×4 at 0.2377 0.7582 0.2171
Cu ×4 at 0.2468 0.0944 0.2456
Cu ×4 at 0.4441 0.8209 0.8377
Cu ×4 at 0.0649 0.8965 0.5852
Cu ×4 at 0.3520 0.5808 0.9745
Cu ×4 at 0.2322 0.4244 0.2283
Cu ×4 at 0.1339 0.2619 0.5013
B ×4 at 0.0229 0.1894 0.7250
B ×4 at 0.2933 0.2433 0.9870
B ×4 at 0.3277 0.9409 0.0140
B ×4 at 0.1879 0.9170 0.4758
B ×4 at 0.5125 0.9999 0.6982
B ×4 at 0.1510 0.6161 0.4421
O ×4 at 0.3355 0.0903 0.9547
O ×4 at 0.1963 0.9258 0.3238
O ×4 at 0.3614 0.8138 0.9553
O ×4 at 0.2833 0.2609 0.1387
O ×4 at 0.3423 0.3612 0.9312
O ×4 at 0.0012 0.0442 0.6669
O ×4 at 0.9857 0.2195 0.8476
O ×4 at 0.2202 0.2354 0.8869
O ×4 at 0.1159 0.4922 0.5001
O ×4 at 0.1400 0.0386 0.5314
O ×4 at 0.2863 0.9271 0.1294
O ×4 at 0.5536 0.0998 0.6227
O ×4 at 0.0733 0.2861 0.6706
O ×4 at 0.1923 0.5993 0.3258
O ×4 at 0.5319 0.8478 0.7375
O ×4 at 0.1435 0.7654 0.5044
O ×4 at 0.2603 0.9100 0.5770
O ×4 at 0.4440 0.0312 0.7528
Volume 114.2 Å³ per formula unit, formation energy -1782 kJ/mol

---

### CuB4O7
Space group Cmcm (No. 63), 48 atoms in the conventional cell
Cell: a = 10.766 Å, b = 6.432 Å, c = 5.097 Å
Cu ×4 at 0.5000 0.7261 0.7500
B ×8 at 0.3856 0.1865 0.7500
B ×8 at 0.2968 0.5000 0.5000
O ×4 at 0.5000 0.0741 0.7500
O ×8 at 0.2203 0.4779 0.2500
O ×16 at 0.6268 0.6839 0.0197
Volume 88.2 Å³ per formula unit, formation energy -2795 kJ/mol

---

### CuBO3
Space group P1 (No. 1), 5 atoms in the conventional cell
Cell: a = 3.250 Å, b = 3.694 Å, c = 4.794 Å, α = 110.31 °, β = 107.34 °, γ = 93.69 °
Cu ×1 at 0.1300 0.8532 0.1797
B ×1 at 0.2163 0.4363 0.5969
O ×1 at 0.4121 0.7164 0.8847
O ×1 at 0.9751 0.0762 0.5272
O ×1 at 0.2666 0.4180 0.3116
Volume 50.6 Å³ per formula unit, formation energy -665 kJ/mol

---

### CuPb2B2O6
Space group P2_1/c (No. 14), 22 atoms in the conventional cell
Cell: a = 5.599 Å, b = 8.753 Å, c = 6.188 Å, β = 115.47 °
Cu ×2 at 0.0000 0.5000 0.5000
B ×4 at 0.7604 0.7516 0.6549
Pb ×4 at 0.6965 0.3909 0.8422
O ×4 at 0.4804 0.1782 0.9190
O ×4 at 0.7588 0.9061 0.7064
O ×4 at 0.0119 0.1808 0.8214
Volume 136.9 Å³ per formula unit, formation energy -1938 kJ/mol

---

### Cu3Pb2B4O11
Space group P2/c (No. 13), 40 atoms in the conventional cell
Cell: a = 6.786 Å, b = 4.711 Å, c = 15.361 Å, β = 109.00 °
Cu ×4 at 0.2898 0.4804 0.4408
Cu ×2 at 0.0000 0.0000 0.5000
B ×4 at 0.4639 0.0478 0.5953
B ×4 at 0.1378 0.0039 0.8399
Pb ×4 at 0.2065 0.5744 0.6911
O ×4 at 0.9022 0.7050 0.1497
O ×4 at 0.2775 0.0766 0.0873
O ×4 at 0.9132 0.1843 0.0914
O ×4 at 0.4738 0.2872 0.5467
O ×4 at 0.3540 0.0619 0.3423
O ×2 at 0.0000 0.1203 0.2500
Volume 232.2 Å³ per formula unit, formation energy -3589 kJ/mol

---

### Cu5SnB2O10
Space group P2_1/c (No. 14), 72 atoms in the conventional cell
Cell: a = 6.322 Å, b = 9.490 Å, c = 12.116 Å, β = 93.43 °
Cu ×4 at 0.5202 0.5004 0.7811
Cu ×2 at 0.5000 0.5000 0.5000
Cu ×4 at 0.0311 0.4798 0.7766
Cu ×2 at 0.0000 0.5000 0.5000
Cu ×4 at 0.2441 0.4823 0.0000
Cu ×4 at 0.2844 0.2668 0.3770
Sn ×4 at 0.7814 0.2641 0.3783
B ×4 at 0.6933 0.7245 0.3662
B ×4 at 0.1948 0.7450 0.3693
O ×4 at 0.3113 0.3481 0.5352
O ×4 at 0.9942 0.4163 0.3557
O ×4 at 0.6750 0.6567 0.2653
O ×4 at 0.2775 0.3683 0.1344
O ×4 at 0.1858 0.6703 0.2717
O ×4 at 0.5801 0.1098 0.4142
O ×4 at 0.0540 0.1355 0.4083
O ×4 at 0.5200 0.3951 0.3554
O ×4 at 0.7823 0.3877 0.1306
O ×4 at 0.8134 0.3363 0.5372
Volume 181.4 Å³ per formula unit, formation energy -2683 kJ/mol